Lowest-energy products of mixtures of solids, 0 K (calculated)

PmCl3 + Sn: no products of lower energy found

2 NbCl5 + 5 Sr -> 2 Nb + 5 SrCl2
Formation energies (kJ/mol): NbCl5 -809.76; Sr 0.00; Nb 0.00; SrCl2 -837.44.
ΔE = 2×(0.00) + 5×(-837.44) − 2×(-809.76) − 5×(0.00) ≈ -2568 ± 30 kJ/mol

GaBr3 + 3 Na -> Ga + 3 NaBr
Formation energies (kJ/mol): GaBr3 -373; Na 0; Ga 0; NaBr -355.
ΔE = 1×(0) + 3×(-355) − 1×(-373) − 3×(0) = -692 ± 13 kJ/mol

---

2 TlI + Zr → 2 Tl + ZrI2   -13 ± 2 kcal/mol
BaSe + W: no products of lower energy found
TlBr3 + AcBr3: no products of lower energy found
LaI3 + BI3: no products of lower energy found
HBr + SmBr3: no products of lower energy found
PuTe2 + Os: no products of lower energy found
Sc2Te3 + 3 Eu → 2 Sc + 3 EuTe   -112 ± 7 kcal/mol
Cr2O3 + ZrO2: no products of lower energy found

---

Tm2O3 + Mn: no products of lower energy found
YF3 + RuF4: no products of lower energy found
EuBr2 + Ca: no products of lower energy found
Lu2Se3 + Zn: no products of lower energy found
3 BaS + P2S5 -> Ba3P2S8   −85 ± 7 kcal/mol
Tb2Te3 + 2 Nd -> Tb + 2 NdTe + TbTe   −40 ± 6 kcal/mol
Tb2S3 + Ga2S3: no products of lower energy found
5 FeS + 3 Np -> 5 Fe + Np3S5   −261 ± 30 kcal/mol
RhBr3 + HgBr2: no products of lower energy found
As2O5 + Gd2O3 -> 2 GdAsO4   −94 ± 5 kcal/mol